# J23Rh7Cd4 (P6_3mc), J = La, Pr, Nd, Sm and Tb (computed, ±0.05 eV/atom)

compound: La23Rh7Cd4, Pr23Rh7Cd4, Nd23Rh7Cd4, Sm23Rh7Cd4, Tb23Rh7Cd4
a (Å): 10.103, 9.877, 9.830, 9.750, 9.635
c (Å): 22.821, 22.296, 22.179, 21.982, 21.730
J–Rh distance (Å): 2.86, 2.81, 2.80, 2.78, 2.76
energy of formation (eV/atom): -0.412, -0.452, -0.457, -0.470, -0.495

* * *

# La2EI2 (P-3m1), E = P, As and Sb (±0.03 eV per atom)

compound  a (Å)  c (Å)   E–La distance (Å)  energy of formation (eV per formula unit)
La2PI2    4.295  10.807  2.95               -8.88
La2AsI2   4.356  10.814  3.01               -8.80
La2SbI2   4.508  10.861  3.16               -7.98